## Relaxed crystal structures (computed, machine-learned potential, ±0.03 eV/atom)

### CO
Space group Pnma (No. 62), 8 atoms in the conventional cell
Cell: a = 6.388 Å, b = 2.670 Å, c = 5.117 Å
C ×4 at 0.0359 0.2500 0.0660; neighbours 1 O at 1.20 Å, 2 C at 1.56 Å
O ×4 at 0.1413 0.2500 0.2598; neighbours 1 C at 1.20 Å
Volume 21.8 Å³ per formula unit, formation energy -0.509 eV/atom

---

### CO2
Space group P2_12_12_1 (No. 19), 24 atoms in the conventional cell
Cell: a = 3.912 Å, b = 6.656 Å, c = 7.004 Å
C ×4 at 0.4938 0.8175 0.0824; neighbours 4 O at 1.38–1.40 Å
C ×4 at 0.4368 0.6923 0.4146; neighbours 4 O at 1.36–1.39 Å
O ×4 at 0.1773 0.5060 0.9157; neighbours 2 C at 1.38–1.39 Å
O ×4 at 0.3158 0.7812 0.2484; neighbours 2 C at 1.38 Å
O ×4 at 0.7417 0.6684 0.0594; neighbours 2 C at 1.40 Å
O ×4 at 0.2820 0.7904 0.5667; neighbours 2 C at 1.36–1.39 Å
Volume 22.8 Å³ per formula unit, formation energy -0.998 eV/atom

---

### CO2
Space group R-3c (No. 167), 72 atoms in the conventional cell
Cell: a = 9.774 Å, c = 12.131 Å
C ×6 at 0.6667 0.3333 0.3333; neighbours 2 O at 1.16 Å
C ×18 at 0.0797 0.4131 0.4167; neighbours 2 O at 1.16 Å
O ×12 at 0.6667 0.3333 0.2377; neighbours 1 C at 1.16 Å
O ×36 at 0.4761 0.0168 0.1208; neighbours 1 C at 1.16 Å
Volume 41.8 Å³ per formula unit, formation energy -1.465 eV/atom

---

### OsC4O4
Space group P2_1/c (No. 14), 108 atoms in the conventional cell
Cell: a = 7.927 Å, b = 14.555 Å, c = 15.073 Å, β = 110.78 °
Os ×4 at 0.3590 0.5810 0.1598; neighbours 4 C at 1.91–1.96 Å, 2 Os at 2.88 Å
Os ×4 at 0.7647 0.3282 0.7051; neighbours 4 C at 1.91–1.96 Å, 2 Os at 2.88 Å
Os ×4 at 0.7792 0.9739 0.2206; neighbours 4 C at 1.91–1.96 Å, 2 Os at 2.88 Å
C ×4 at 0.1173 0.9048 0.5658; neighbours 1 O at 1.14 Å, 1 Os at 1.95 Å
C ×4 at 0.5378 0.9680 0.1233; neighbours 1 O at 1.14 Å, 1 Os at 1.96 Å
C ×4 at 0.0180 0.5176 0.8179; neighbours 1 O at 1.14 Å, 1 Os at 1.94 Å
C ×4 at 0.1399 0.6896 0.3946; neighbours 1 O at 1.14 Å, 1 Os at 1.93 Å
C ×4 at 0.4808 0.8360 0.8885; neighbours 1 O at 1.14 Å, 1 Os at 1.96 Å
C ×4 at 0.5676 0.1861 0.3936; neighbours 1 O at 1.14 Å, 1 Os at 1.91 Å
C ×4 at 0.8868 0.9474 0.1268; neighbours 1 O at 1.14 Å, 1 Os at 1.93 Å
C ×4 at 0.4082 0.0210 0.5916; neighbours 1 O at 1.14 Å, 1 Os at 1.92 Å
C ×4 at 0.6018 0.9280 0.7553; neighbours 1 O at 1.14 Å, 1 Os at 1.96 Å
C ×4 at 0.7444 0.8559 0.2668; neighbours 1 O at 1.15 Å, 1 Os at 1.91 Å
C ×4 at 0.9919 0.6767 0.2011; neighbours 1 O at 1.14 Å, 1 Os at 1.95 Å
C ×4 at 0.7176 0.2068 0.7382; neighbours 1 O at 1.15 Å, 1 Os at 1.91 Å
O ×4 at 0.3102 0.6346 0.7398; neighbours 1 C at 1.15 Å
O ×4 at 0.7226 0.7143 0.7956; neighbours 1 C at 1.15 Å
O ×4 at 0.4368 0.0827 0.5521; neighbours 1 C at 1.14 Å
O ×4 at 0.7481 0.9316 0.8058; neighbours 1 C at 1.14 Å
O ×4 at 0.4730 0.7503 0.0750; neighbours 1 C at 1.14 Å
O ×4 at 0.8479 0.8148 0.6485; neighbours 1 C at 1.14 Å
O ×4 at 0.0187 0.3946 0.9939; neighbours 1 C at 1.14 Å
O ×4 at 0.6001 0.0408 0.9351; neighbours 1 C at 1.14 Å
O ×4 at 0.0826 0.7019 0.4533; neighbours 1 C at 1.14 Å
O ×4 at 0.8390 0.0186 0.6268; neighbours 1 C at 1.14 Å
O ×4 at 0.9537 0.9314 0.0730; neighbours 1 C at 1.14 Å
O ×4 at 0.3781 0.3355 0.5552; neighbours 1 C at 1.14 Å
Volume 135.5 Å³ per formula unit, formation energy -0.722 eV/atom